Relaxed crystal structures (calculated, ±0.07 eV/atom)

K3NpH6O8
Space group P2_1/c (No. 14), 36 atoms in the conventional cell
Cell: a = 7.501 Å, b = 8.263 Å, c = 7.841 Å, β = 116.98 °
K ×2 at 0.5000 0.0000 0.0000; neighbours 8 O at 2.67–3.00 Å
K ×4 at 0.0855 0.1904 0.0437; neighbours 10 O at 2.76–3.53 Å
Np ×2 at 0.5000 0.5000 0.0000; neighbours 6 O at 1.86–2.27 Å
H ×4 at 0.6750 0.1998 0.8257; neighbours 1 O at 0.97 Å
H ×4 at 0.8551 0.0308 0.3242; neighbours 1 O at 0.98 Å
H ×4 at 0.0707 0.9762 0.3632; neighbours 1 O at 0.98 Å
O ×4 at 0.3012 0.5885 0.6983; neighbours 1 H at 0.97 Å, 1 Np at 2.27 Å, 3 K at 2.70–2.78 Å
O ×4 at 0.6988 0.4236 0.9203; neighbours 1 Np at 1.96 Å, 3 K at 3.00–3.53 Å
O ×4 at 0.6362 0.6965 0.0724; neighbours 1 Np at 1.86 Å, 3 K at 2.67–2.79 Å
O ×4 at 0.0613 0.5043 0.2387; neighbours 2 H at 0.98 Å, 5 K at 2.82–3.20 Å
Volume 216.5 Å³ per formula unit, formation energy -1.785 eV/atom

K3NpH6O8
Space group P2_1/c (No. 14), 36 atoms in the conventional cell
Cell: a = 7.777 Å, b = 8.321 Å, c = 7.667 Å, β = 119.44 °
K ×2 at 0.5000 0.0000 0.5000; neighbours 8 O at 2.69–3.04 Å
K ×4 at 0.0862 0.8055 0.0392; neighbours 9 O at 2.74–3.18 Å
Np ×2 at 0.5000 0.0000 0.0000; neighbours 6 O at 1.88–2.37 Å
H ×4 at 0.3097 0.2158 0.6682; neighbours 1 O at 0.97 Å
H ×4 at 0.9300 0.9620 0.3010; neighbours 1 O at 0.98 Å
H ×4 at 0.1358 0.0399 0.4492; neighbours 1 O at 0.99 Å
O ×4 at 0.3279 0.0652 0.0974; neighbours 1 Np at 1.90 Å, 3 K at 2.75–3.05 Å
O ×4 at 0.3641 0.8037 0.9188; neighbours 1 Np at 1.88 Å, 3 K at 2.69–2.79 Å
O ×4 at 0.2766 0.1050 0.6802; neighbours 1 H at 0.97 Å, 1 Np at 2.37 Å, 2 K at 2.84–2.98 Å
O ×4 at 0.0527 0.0016 0.3096; neighbours 2 H at 0.98 Å, 5 K at 2.75–3.18 Å
Volume 216.0 Å³ per formula unit, formation energy -1.803 eV/atom

K11Np2H9S10O44
Space group P2_1 (No. 4), 152 atoms in the conventional cell
Cell: a = 13.967 Å, b = 8.240 Å, c = 18.606 Å, β = 107.53 °
K: neighbours 8 to 11 O at 2.54–3.52 Å
Np: neighbours 10 O at 2.38–2.59 Å
H: neighbours 1 O at 0.97–1.07 Å
S: neighbours 4 O at 1.44–1.51 Å
O: neighbours 0 to 1 S at 1.44–1.51 Å, 0 to 1 Np at 2.38–2.59 Å, 1 to 4 K at 2.54–3.52 Å, 0 to 3 H at 0.97–1.07 Å
Volume 1020.9 Å³ per formula unit, formation energy -1.967 eV/atom

KHO
Space group P2_1 (No. 4), 6 atoms in the conventional cell
Cell: a = 3.901 Å, b = 3.938 Å, c = 5.580 Å, β = 109.54 °
K ×2 at 0.1444 0.2370 0.2810; neighbours 7 O at 2.65–3.32 Å
H ×2 at 0.4635 0.1056 0.9294; neighbours 1 O at 0.97 Å
O ×2 at 0.3829 0.2578 0.7850; neighbours 1 H at 0.97 Å, 7 K at 2.65–3.32 Å
Volume 40.4 Å³ per formula unit, formation energy -1.506 eV/atom